Polymorphs of W2Te3Se (calculated, machine-learned potential, ±0.9 kcal/mol)

a) P3m1, 192.6 Å³ per formula unit, relative energy 0.0 kcal/mol
   Te: 3 W at 2.70 Å
   W: 0 to 6 Se at 2.56 Å, 0 to 6 Te at 2.70 Å, 0 to 6 W at 3.45 Å
   Se: 3 W at 2.56 Å
b) P3m1, 189.0 Å³ per formula unit, relative energy 0.2 kcal/mol
   Te: 3 W at 2.70 Å
   W: 0 to 6 Te at 2.70 Å, 0 to 6 W at 3.45 Å, 0 to 6 Se at 2.56 Å
   Se: 3 W at 2.56 Å

* * *

Polymorphs of MoW2Te6 (±6 kJ/mol)

a) P-6m2, 327.6 Å³ per formula unit, relative energy 0.0 kJ/mol
   Te: 0 to 3 Mo at 2.71 Å, 0 to 3 W at 2.71 Å
   Mo: 6 Te at 2.71 Å, 6 Mo at 3.51 Å
   W: 6 Te at 2.71 Å, 6 W at 3.51 Å
b) P3m1, 327.8 Å³ per formula unit, relative energy 0.3 kJ/mol
   Te: 0 to 3 W at 2.71 Å, 0 to 3 Mo at 2.71 Å
   Mo: 6 Te at 2.71 Å, 6 Mo at 3.51 Å
   W: 6 Te at 2.71 Å, 6 W at 3.51 Å

* * *

Lowest-energy products of mixtures of solids, 0 K

WTe2 + 2 Ca → W + 2 CaTe   −7.11 ± 0.19 eV
TlCl3 + EuCl2 → EuCl3 + TlCl2   −0.62 ± 0.05 eV
EuI2 + Sc: no products of lower energy found
BaS + Fe: no products of lower energy found
3 SnF4 + 4 Ce → 3 Sn + 4 CeF3   −32.16 ± 0.4 eV
MoCl4 + SnCl4: no products of lower energy found

* * *

Polymorphs of W3Te4S2

a) P3m1, 297.5 Å³ per formula unit, energy above the lowest 0.0 kJ/mol
   Te: 3 W at 2.69 Å
   W: 0 to 6 S at 2.46 Å, 0 to 6 Te at 2.69 Å, 0 to 6 W at 3.38 Å
   S: 3 W at 2.46 Å

b) P-6m2, 287.6 Å³ per formula unit, energy above the lowest 2.1 kJ/mol
   Te: 3 W at 2.69 Å
   W: 0 to 6 Te at 2.69 Å, 0 to 6 W at 3.38 Å, 0 to 6 S at 2.46 Å
   S: 3 W at 2.46 Å